Crystal structures (calculated, from a machine-learned potential, ±0.03 eV per atom)

### Li3CrP2O8
Space group P2_1/c (No. 14), 56 atoms in the conventional cell
Cell: a = 4.832 Å, b = 17.442 Å, c = 7.665 Å, β = 125.83 °
Li ×4; neighbours 5 O at 1.94–2.26 Å
Li ×4; neighbours 4 O at 1.96–2.14 Å
Li ×4; neighbours 5 O at 1.96–2.22 Å
Cr ×4; neighbours 6 O at 1.96–2.02 Å
P ×4; neighbours 4 O at 1.50–1.56 Å
P ×4; neighbours 4 O at 1.50–1.56 Å
O ×4; neighbours 1 P at 1.56 Å, 1 Cr at 2.01 Å, 2 Li at 2.06–2.14 Å
O ×4; neighbours 1 P at 1.53 Å, 1 Cr at 1.96 Å, 1 Li at 2.04 Å
O ×4; neighbours 1 P at 1.50 Å, 2 Li at 1.94–1.96 Å
O ×4; neighbours 1 P at 1.54 Å, 1 Cr at 1.96 Å, 1 Li at 2.09 Å
O ×4; neighbours 1 P at 1.50 Å, 3 Li at 1.96–2.26 Å
O ×4; neighbours 1 P at 1.55 Å, 1 Cr at 1.98 Å, 1 Li at 2.03 Å
O ×4; neighbours 1 P at 1.56 Å, 1 Cr at 1.99 Å, 2 Li at 2.19–2.22 Å
O ×4; neighbours 1 P at 1.56 Å, 1 Cr at 2.02 Å, 2 Li at 2.07–2.14 Å
Volume 130.9 Å³ per formula unit, formation energy -36.37 eV per formula unit

### CuEr2Ge2O8
Space group Cm (No. 8), 52 atoms in the conventional cell
Cell: a = 9.403 Å, b = 14.915 Å, c = 5.056 Å, β = 122.07 °
Er ×4; neighbours 8 O at 2.20–2.69 Å
Er ×4; neighbours 8 O at 2.25–2.65 Å
Cu ×4; neighbours 5 O at 1.88–2.39 Å
Ge ×2; neighbours 4 O at 1.76 Å
Ge ×4; neighbours 5 O at 1.76–1.94 Å
Ge ×2; neighbours 4 O at 1.75–1.78 Å
O ×4; neighbours 1 Ge at 1.76 Å, 2 Er at 2.36–2.45 Å, 1 Cu at 2.39 Å
O ×4; neighbours 1 Ge at 1.76 Å, 1 Cu at 1.95 Å, 2 Er at 2.51–2.69 Å
O ×2; neighbours 1 Ge at 1.75 Å, 2 Er at 2.25 Å
O ×4; neighbours 1 Ge at 1.78 Å, 1 Cu at 1.97 Å, 2 Er at 2.41 Å
O ×4; neighbours 2 Ge at 1.78–1.94 Å, 2 Er at 2.59–2.65 Å
O ×2; neighbours 1 Ge at 1.76 Å, 2 Er at 2.25 Å
O ×2; neighbours 1 Ge at 1.75 Å, 2 Er at 2.27 Å
O ×4; neighbours 1 Ge at 1.78 Å, 1 Cu at 2.08 Å, 2 Er at 2.33–2.35 Å
O ×2; neighbours 1 Ge at 1.76 Å, 2 Er at 2.25 Å
O ×4; neighbours 1 Cu at 1.88 Å, 1 Ge at 1.92 Å, 2 Er at 2.20–2.28 Å
Volume 150.2 Å³ per formula unit, formation energy -34.63 eV per formula unit

### Na6Sc2Ga2Si3S3O24
Space group P1 (No. 1), 120 atoms in the conventional cell
Cell: a = 8.817 Å, b = 8.839 Å, c = 22.039 Å, α = 88.93 °, β = 87.49 °, γ = 60.35 °
Na: neighbours 5 to 8 O at 2.24–3.04 Å
Sc: neighbours 6 O at 1.93–2.36 Å
Ga: neighbours 4 to 6 O at 1.78–2.29 Å
Si: neighbours 4 O at 1.60–1.66 Å
S: neighbours 4 O at 1.43–1.50 Å
O: neighbours 0 to 1 Si at 1.60–1.66 Å, 0 to 1 Ga at 1.78–2.29 Å, 0 to 3 Na at 2.24–3.04 Å, 0 to 1 S at 1.43–1.50 Å, 0 to 1 Sc at 1.93–2.36 Å
Volume 497.1 Å³ per formula unit, formation energy -99.62 eV per formula unit

### TlTaP2O8
Space group P-3m1 (No. 164), 12 atoms in the conventional cell
Cell: a = 5.183 Å, c = 8.119 Å
Ta ×1; neighbours 6 O at 1.94 Å
Tl ×1; neighbours 6 O at 3.10 Å
P ×2; neighbours 4 O at 1.47–1.55 Å
O ×6; neighbours 1 P at 1.55 Å, 1 Ta at 1.94 Å
O ×2; neighbours 1 P at 1.47 Å, 3 Tl at 3.10 Å
Volume 188.9 Å³ per formula unit, formation energy -30.04 eV per formula unit

### NaAl2Sn2P3S3O24
Space group P1 (No. 1), 105 atoms in the conventional cell
Cell: a = 8.274 Å, b = 8.286 Å, c = 21.598 Å, α = 89.85 °, β = 89.86 °, γ = 60.07 °
Na: neighbours 6 to 8 O at 2.29–3.04 Å
Al: neighbours 6 O at 1.78–2.06 Å
Sn: neighbours 6 O at 1.94–2.09 Å
P: neighbours 4 O at 1.50–1.56 Å
S: neighbours 4 O at 1.44–1.49 Å
O: neighbours 0 to 1 P at 1.50–1.56 Å, 0 to 1 Sn at 1.94–2.09 Å, 0 to 1 S at 1.44–1.49 Å, 0 to 1 Na at 2.29–3.04 Å, 0 to 1 Al at 1.78–2.06 Å
Volume 427.7 Å³ per formula unit, formation energy -78.76 eV per formula unit

### PbP2O7
Space group P2_1 (No. 4), 120 atoms in the conventional cell
Cell: a = 11.409 Å, b = 12.069 Å, c = 11.482 Å, β = 90.02 °
P ×2; neighbours 4 O at 1.47–1.63 Å
P ×2; neighbours 4 O at 1.47–1.63 Å
P ×2; neighbours 4 O at 1.46–1.63 Å
P ×2; neighbours 4 O at 1.46–1.63 Å
P ×2; neighbours 4 O at 1.48–1.60 Å
P ×2; neighbours 4 O at 1.48–1.60 Å
P ×2; neighbours 4 O at 1.47–1.60 Å
P ×2; neighbours 4 O at 1.47–1.60 Å
P ×2; neighbours 4 O at 1.46–1.59 Å
P ×2; neighbours 4 O at 1.46–1.59 Å
P ×2; neighbours 4 O at 1.46–1.61 Å
P ×2; neighbours 4 O at 1.46–1.61 Å
Pb ×2; neighbours 6 O at 2.43–2.71 Å
Pb ×2; neighbours 6 O at 2.44–2.71 Å
Pb ×2; neighbours 7 O at 2.04–2.60 Å
Pb ×2; neighbours 7 O at 2.04–2.63 Å
Pb ×2; neighbours 8 O at 2.01–3.07 Å
Pb ×2; neighbours 8 O at 2.01–3.06 Å
O ×2; neighbours 1 P at 1.49 Å, 1 Pb at 2.31 Å
O ×2; neighbours 1 P at 1.49 Å, 1 Pb at 2.31 Å
O ×2; neighbours 1 P at 1.50 Å, 1 Pb at 2.26 Å
O ×2; neighbours 1 P at 1.50 Å, 1 Pb at 2.26 Å
O ×2; neighbours 1 P at 1.47 Å, 1 Pb at 2.69 Å
O ×2; neighbours 1 P at 1.47 Å, 1 Pb at 2.68 Å
O ×2; neighbours 1 P at 1.46 Å, 1 Pb at 2.51 Å
O ×2; neighbours 1 P at 1.46 Å, 1 Pb at 2.51 Å
O ×2; neighbours 1 P at 1.48 Å, 2 Pb at 2.56–2.71 Å
O ×2; neighbours 1 P at 1.48 Å, 2 Pb at 2.57–2.71 Å
O ×2; neighbours 1 P at 1.47 Å, 2 Pb at 2.51–3.06 Å
O ×2; neighbours 1 P at 1.47 Å, 2 Pb at 2.50–3.07 Å
O ×2; neighbours 1 P at 1.50 Å, 2 Pb at 2.27–3.04 Å
O ×2; neighbours 1 P at 1.50 Å, 2 Pb at 2.27–3.05 Å
O ×2; neighbours 1 P at 1.50 Å, 1 Pb at 2.15 Å
O ×2; neighbours 1 P at 1.50 Å, 1 Pb at 2.15 Å
O ×2; neighbours 1 P at 1.46 Å, 1 Pb at 2.48 Å
O ×2; neighbours 1 P at 1.46 Å, 1 Pb at 2.48 Å
O ×2; neighbours 1 P at 1.46 Å, 1 Pb at 2.44 Å
O ×2; neighbours 1 P at 1.46 Å, 1 Pb at 2.43 Å
O ×2; neighbours 1 P at 1.52 Å, 1 Pb at 2.13 Å
O ×2; neighbours 1 P at 1.52 Å, 1 Pb at 2.14 Å
O ×2; neighbours 1 P at 1.51 Å, 2 Pb at 2.15–3.06 Å
O ×2; neighbours 1 P at 1.51 Å, 2 Pb at 2.15–3.07 Å
O ×2; neighbours 2 P at 1.60–1.62 Å
O ×2; neighbours 2 P at 1.60–1.62 Å
O ×2; neighbours 2 P at 1.60 Å
O ×2; neighbours 2 P at 1.60 Å
O ×2; neighbours 2 P at 1.59 Å
O ×2; neighbours 2 P at 1.59 Å
O ×2; neighbours 2 P at 1.59 Å
O ×2; neighbours 2 P at 1.59 Å
O ×2; neighbours 2 P at 1.59–1.63 Å
O ×2; neighbours 2 P at 1.59–1.63 Å
O ×2; neighbours 2 P at 1.59–1.63 Å
O ×2; neighbours 2 P at 1.59–1.63 Å
O ×2; neighbours 1 Pb at 2.04 Å
O ×2; neighbours 1 Pb at 2.04 Å
O ×2; neighbours 2 Pb at 2.01–2.06 Å
O ×2; neighbours 2 Pb at 2.01–2.06 Å
O ×2; neighbours 2 Pb at 2.13–2.63 Å
O ×2; neighbours 2 Pb at 2.13–2.60 Å
Volume 131.7 Å³ per formula unit, formation energy -18.02 eV per formula unit

* * *

Crystal structures (±3 kJ/mol per atom)

Ba3Co3P2TeO14
Space group P321 (No. 150), 23 atoms in the conventional cell
Cell: a = 8.429 Å, c = 5.307 Å
Ba ×3 at 0.5621 0.0000 0.5000
Co ×3 at 0.2351 0.0000 0.0000
Te ×1 at 0.0000 0.0000 0.5000
P ×2 at 0.3333 0.6667 0.9613
O ×2 at 0.3333 0.6667 0.2487
O ×6 at 0.8788 0.0938 0.7079
O ×6 at 0.8102 0.2896 0.1489
Volume 326.5 Å³ per formula unit, formation energy -5348 kJ/mol

---

Sr2Zn2MnAs2O2
Space group I4/mmm (No. 139), 18 atoms in the conventional cell
Cell: a = 4.136 Å, c = 18.672 Å
Sr ×4 at 0.5000 0.5000 0.9149
Mn ×2 at 0.5000 0.5000 0.5000
Zn ×4 at 0.0000 0.5000 0.7500
As ×4 at 0.0000 0.0000 0.8318
O ×4 at 0.0000 0.5000 0.0000
Volume 159.7 Å³ per formula unit, formation energy -1399 kJ/mol